NaAlTe2 polymorphs (computed, ±0.6 kcal/mol)

1) I-4m2, 118.2 Å³ per formula unit, relative energy 7.1 kcal/mol; a = 4.070 Å, c = 14.266 Å
   Na (0.000, 0.000, 0.000): 8 Te at 3.47 Å, 4 Na at 4.07 Å
   Al (0.500, 0.000, 0.750): 4 Te at 2.61 Å
   Te (0.500, 0.500, 0.865): 2 Al at 2.61 Å, 4 Na at 3.47 Å

2) I4/mcm, 112.3 Å³ per formula unit, relative energy 0.0 kcal/mol; a = 8.132 Å, c = 6.791 Å
   Na (0.500, 0.500, 0.750): 2 Na at 3.40 Å, 8 Te at 3.45 Å
   Al (0.000, 0.500, 0.250): 4 Te at 2.63 Å
   Te (0.174, 0.674, 0.000): 2 Al at 2.63 Å, 4 Na at 3.45 Å

---

NaAs polymorphs (±0.3 kcal/mol)

a) P2_1/c, 45.9 Å³ per formula unit, relative energy 0.0 kcal/mol; a = 6.199 Å, b = 5.802 Å, c = 11.451 Å, β = 117.0 °
   Na (0.720, 0.610, 0.830): 6 As at 2.97–3.12 Å, 9 Na at 3.30–4.07 Å
   Na (0.733, 0.338, 0.531): 6 As at 3.02–3.18 Å, 8 Na at 3.24–4.14 Å
   As (0.818, 0.108, 0.790): 2 As at 2.46–2.49 Å, 6 Na at 2.97–3.06 Å
   As (0.810, 0.840, 0.617): 2 As at 2.46–2.49 Å, 6 Na at 3.02–3.18 Å
b) P2_12_12_1, 47.3 Å³ per formula unit, relative energy 0.4 kcal/mol; a = 5.868 Å, b = 6.195 Å, c = 10.408 Å
   Na (0.847, 0.334, 0.708): 5 As at 2.92–3.05 Å, 8 Na at 3.32–4.12 Å
   Na (0.114, 0.602, 0.422): 6 As at 2.96–3.16 Å, 8 Na at 3.32–4.12 Å
   As (0.618, 0.463, 0.460): 2 As at 2.46–2.49 Å, 6 Na at 2.92–3.10 Å
   As (0.348, 0.333, 0.628): 2 As at 2.46–2.49 Å, 5 Na at 3.04–3.16 Å
c) P4/mmm, 39.2 Å³ per formula unit, relative energy 8.4 kcal/mol; a = 2.951 Å, c = 4.499 Å
   Na (0.500, 0.500, 0.000): 4 Na at 2.95 Å, 8 As at 3.07 Å
   As (0.000, 0.000, 0.500): 8 Na at 3.07 Å

---

NaAsO2 polymorphs (±0.6 kcal/mol)

1) Pbca, 61.2 Å³ per formula unit, energy above the lowest 0.0 kcal/mol
   Na: 6 O at 2.27–2.98 Å
   As: 3 O at 1.69–1.83 Å
   O: 2 As at 1.82 Å, 2 Na at 2.38–2.98 Å
   O: 1 As at 1.69 Å, 4 Na at 2.27–2.78 Å
2) Pbca, 61.6 Å³ per formula unit, energy above the lowest 0.1 kcal/mol
   Na: 6 O at 2.28–3.03 Å
   As: 3 O at 1.69–1.83 Å
   O: 1 As at 1.69 Å, 4 Na at 2.28–2.75 Å
   O: 2 As at 1.82 Å, 2 Na at 2.37–3.03 Å